## Relaxed crystal structure (computed, ±0.05 eV per atom)

### Pd13Tl9
Space group P-3m1 (No. 164), 22 atoms in the conventional cell
Cell: a = 8.925 Å, c = 5.622 Å
Tl ×1 at 0.0000 0.0000 0.5000; neighbours 8 Pd at 2.81–2.84 Å, 6 Tl at 3.31 Å
Tl ×2 at 0.3333 0.6667 0.7457; neighbours 9 Pd at 2.69–2.95 Å, 6 Tl at 3.55 Å
Tl ×6 at 0.1929 0.8071 0.2452; neighbours 9 Pd at 2.76–3.28 Å, 3 Tl at 3.31–3.55 Å
Pd ×1 at 0.0000 0.0000 0.0000; neighbours 8 Tl at 2.81–3.28 Å, 6 Pd at 2.84 Å
Pd ×3 at 0.5000 0.0000 0.0000; neighbours 6 Tl at 2.77–2.95 Å, 6 Pd at 2.81–2.98 Å
Pd ×3 at 0.5000 0.0000 0.5000; neighbours 6 Tl at 2.79–2.92 Å, 6 Pd at 2.81–2.99 Å
Pd ×6 at 0.1595 0.8405 0.7505; neighbours 6 Tl at 2.69–2.89 Å, 5 Pd at 2.84–2.99 Å
Volume 387.8 Å³ per formula unit, formation energy -7.99 eV per formula unit